Crystal structures (computed, ±0.05 eV/atom)

Ba3Ho4O9
Space group R32 (No. 155), 48 atoms in the conventional cell
Cell: a = 6.060 Å, c = 25.310 Å
Ba ×6 at 0.6667 0.3333 0.2507
Ba ×3 at 0.3333 0.6667 0.1667
Ho ×6 at 0.3333 0.6667 0.0101
Ho ×6 at 0.6667 0.3333 0.1154
O ×18 at 0.0138 0.5683 0.9438
O ×9 at 0.8959 0.2293 0.1667
Volume 268.3 Å³ per formula unit, formation energy -3.541 eV/atom
Same arrangement of atoms: Ba3Yb4O9, Ba3Er4O9

Li5Co2MnO8
Space group C2/m (No. 12), 32 atoms in the conventional cell
Cell: a = 12.251 Å, b = 2.806 Å, c = 9.635 Å, β = 128.60 °
Li ×4 at 0.1226 0.0000 0.3930
Li ×4 at 0.8739 0.5000 0.1359
Li ×2 at 0.0000 0.5000 0.5000
Mn ×2 at 0.0000 0.0000 0.0000
Co ×4 at 0.2450 0.0000 0.7444
O ×4 at 0.6844 0.5000 0.0779
O ×4 at 0.9435 0.5000 0.8336
O ×4 at 0.2004 0.5000 0.5872
O ×4 at 0.9236 0.0000 0.3053
Volume 129.4 Å³ per formula unit, formation energy -1.836 eV/atom

Ba2MgCu3YO7
Space group P1 (No. 1), 14 atoms in the conventional cell
Cell: a = 3.826 Å, b = 3.936 Å, c = 12.744 Å, α = 85.54 °, β = 87.94 °, γ = 88.92 °
Ba ×1 at 0.4588 0.5608 0.2236
Ba ×1 at 0.3883 0.4036 0.7870
Y ×1 at 0.4197 0.4774 0.5076
Mg ×1 at 0.8584 0.7705 0.9712
Cu ×1 at 0.9343 0.0093 0.3826
Cu ×1 at 0.9049 0.9451 0.6385
Cu ×1 at 0.1793 0.2220 0.0552
O ×1 at 0.3829 0.5814 0.9840
O ×1 at 0.4337 0.0087 0.3853
O ×1 at 0.4084 0.9518 0.6077
O ×1 at 0.9337 0.5073 0.3892
O ×1 at 0.9077 0.4518 0.6135
O ×1 at 0.9059 0.9296 0.1343
O ×1 at 0.8840 0.9139 0.8203
Volume 191.1 Å³ per formula unit, formation energy -2.209 eV/atom

Rb8Ga5H15
Space group Fd-3 (No. 203), 224 atoms in the conventional cell, origin choice 2
Cell: a = 16.518 Å
Rb ×16 at 0.5000 0.2500 0.2500
Rb ×48 at 0.7012 0.8750 0.8750
Ga ×32 at 0.2893 0.4607 0.4607
Ga ×8 at 0.3750 0.3750 0.3750
H ×96 at 0.0536 0.4287 0.7757
H ×16 at 0.0000 0.7500 0.7500
H ×8 at 0.8750 0.8750 0.8750
Volume 563.4 Å³ per formula unit, formation energy -0.241 eV/atom

LiCuP4O12
Space group P1 (No. 1), 18 atoms in the conventional cell
Cell: a = 5.279 Å, b = 6.600 Å, c = 7.041 Å, α = 109.18 °, β = 91.74 °, γ = 107.00 °
Li ×1 at 0.3883 0.3008 0.4693
Cu ×1 at 0.9775 0.9901 0.9997
P ×1 at 0.3263 0.7902 0.1841
P ×1 at 0.1073 0.5562 0.7629
P ×1 at 0.8774 0.4341 0.2337
P ×1 at 0.6607 0.2058 0.8152
O ×1 at 0.9171 0.3061 0.7243
O ×1 at 0.6935 0.9978 0.8514
O ×1 at 0.4115 0.1688 0.6927
O ×1 at 0.0831 0.6789 0.2842
O ×1 at 0.2939 0.6063 0.9662
O ×1 at 0.5925 0.8556 0.2933
O ×1 at 0.9332 0.7092 0.8188
O ×1 at 0.6939 0.3960 0.0326
O ×1 at 0.2587 0.9930 0.1577
O ×1 at 0.0512 0.2792 0.1688
O ×1 at 0.7169 0.4200 0.3954
O ×1 at 0.2634 0.5490 0.5954
Volume 219.4 Å³ per formula unit, formation energy -2.122 eV/atom

TlCdSe2
Space group P-3m1 (No. 164), 4 atoms in the conventional cell
Cell: a = 4.004 Å, c = 7.038 Å
Tl ×1 at 0.0000 0.0000 0.0000
Cd ×1 at 0.0000 0.0000 0.5000
Se ×2 at 0.3333 0.6667 0.2737
Volume 97.7 Å³ per formula unit, formation energy -0.402 eV/atom
Same arrangement of atoms: LiVS2, CrTiS2, LiSnS2, LiZrSe2